# Lowest-energy products of mixtures of solids, 0 K (computed)

PuF4 + SbF3: no products of lower energy found

ScN + PmN: no products of lower energy found

La2O3 + Np2O5: no products of lower energy found

TbI3 + 3 Cs → Tb + 3 CsI
Formation energies (kJ/mol): TbI3 -579.6; Cs 0.0; Tb 0.0; CsI -348.2.
ΔE = 1×(0.0) + 3×(-348.2) − 1×(-579.6) − 3×(0.0) ≈ -465 ± 13 kJ/mol

YF3 + MoF6: no products of lower energy found
InF3 + Ce -> In + CeF3   -155 ± 2 kcal/mol
3 PBr5 + 5 Ga -> 3 P + 5 GaBr3   -309 ± 10 kcal/mol
GdCl3 + Pr -> Gd + PrCl3   -6 ± 2 kcal/mol
Cs2Se + K: no products of lower energy found
MgTe + La -> Mg + LaTe   -32 ± 3 kcal/mol

HoF3 + BiF3: no products of lower energy found
LuF3 + Ru: no products of lower energy found
CeO2 + Mo: no products of lower energy found

UCl6 + PdCl2: no products of lower energy found

MnO + W: no products of lower energy found

5 KF + Er -> 3 K + K2ErF5
Formation energies (eV): KF −5.888; Er 0.000; K 0.000; K2ErF5 −30.018.
ΔE = 3×(0.000) + 1×(−30.018) − 5×(−5.888) − 1×(0.000) ≈ −0.58 ± 0.2 eV